Crystal structure (computed, ±5 kJ/mol per atom)

### Mg16Al12Pb
Space group I-43m (No. 217), 58 atoms in the conventional cell
Cell: a = 10.538 Å
Mg ×24 at 0.6426 0.3574 0.9573; neighbours 5 Al at 2.87–3.15 Å, 7 Mg at 3.03–3.17 Å
Mg ×8 at 0.1727 0.8273 0.1727; neighbours 3 Mg at 3.03 Å, 6 Al at 3.13 Å, 1 Pb at 3.15 Å
Al ×24 at 0.0921 0.9079 0.7202; neighbours 3 Al at 2.75–2.80 Å, 7 Mg at 2.87–3.15 Å, 1 Pb at 3.25 Å
Pb ×2 at 0.5000 0.5000 0.5000; neighbours 4 Mg at 3.15 Å, 12 Al at 3.25 Å
Volume 585.2 Å³ per formula unit, formation energy -4 kJ/mol
Same arrangement of atoms: NaMg16Al12, Mg16CdAl12, Mg16Al12Bi, Mg16Al12In